# Isostructural Q2AlGe3, Q = Sm, Tb, Ho, Er and Tm, Pnma (No. 62) (calculated, ±0.05 eV per atom)

compound,a (Å),b (Å),c (Å),volume per formula unit (Å³),formation energy from the elements (eV per formula unit)
Sm2AlGe3,6.788,4.231,17.939,128.8,-4.61
Tb2AlGe3,6.751,4.156,17.681,124.0,-4.46
Ho2AlGe3,6.721,4.129,17.543,121.7,-4.38
Er2AlGe3,6.714,4.108,17.479,120.5,-4.31
Tm2AlGe3,6.695,4.099,17.437,119.6,-4.17


# Isostructural Q2Mn3Sb3O14, Q = Nd, Tb, Er and Tm, C2/m (No. 12) (±3 kJ/mol per atom)

| compound | a (Å) | b (Å) | c (Å) | β (°) | volume per formula unit (Å³) | formation energy (kJ/mol) |
| --- | --- | --- | --- | --- | --- | --- |
| Nd2Mn3Sb3O14 | 12.270 | 7.302 | 7.244 | 124.4 | 267.8 | -5017 |
| Tb2Mn3Sb3O14 | 12.170 | 7.246 | 7.180 | 124.1 | 262.1 | -5045 |
| Er2Mn3Sb3O14 | 12.115 | 7.219 | 7.149 | 124.0 | 259.3 | -5070 |
| Tm2Mn3Sb3O14 | 12.102 | 7.205 | 7.141 | 123.9 | 258.3 | -5061 |